AX2, space group Fd-3m: lattice parameter a in Å (computed, ±0.7%)

| A \ X | Co | Rh | Ir |
| --- | --- | --- | --- |
| La | 7.37 | 7.62 | 7.67 |
| Nd | 7.27 | 7.54 |  |
| Ho | 7.15 | 7.44 |  |
| Tm |  | 7.42 | 7.46 |
| Yb | 7.11 | 7.41 |  |
| Lu | 7.09 |  | 7.44 |

* * *

AX2Si2, space group I4/mmm: lattice parameter a in Å

| A \ X | Mn | Cu | Zn |
| --- | --- | --- | --- |
| Nd | 3.96 |  | 4.08 |
| Dy | 3.89 | 3.95 |  |
| Ho | 3.88 | 3.94 |  |
| Er | 3.87 | 3.92 |  |
| Tm | 3.86 | 3.91 |  |
| Yb | 3.87 | 3.94 | 4.16 |
| Lu | 3.85 | 3.89 |  |

* * *

AX2Si2, space group I4/mmm: volume per formula unit in Å³ (±2%)

A \ X  Cu    Ag    Au
Nd           93.2  92.3
Sm           92.1  91.3
Gd           91.1  90.5
Tb           90.4  89.9
Dy     77.4  90.1  89.7
Ho     77.0        89.4
Er     76.5        89.0
Yb     77.1  91.7  91.0